Sb tellurides (calculated, ±0.7 kcal/mol per atom of the compound)

compound,Te per Sb,formation energy per Sb (kcal/mol),formation energy per Te (kcal/mol)
Sb8Te3,0.38,-2,-4
Sb2Te,0.50,-2,-4
SbTe,1.00,-4,-4
Sb2Te3,1.50,-7,-4

Sb2Te + Te -> 2 SbTe: -4 ± 4 kcal/mol, or -4 per Te
2 SbTe + Te → Sb2Te3: -5 ± 4 kcal/mol, or -5 per Te


Mixtures of solids and their lowest-energy products at 0 K

4 Sb2Te3 + 15 Ce2Te3 ⟶ 8 Sb + 3 Ce10Te19   -4.31 ± 1.5 eV
CeF4 + Rb ⟶ RbCeF4   -4.04 ± 0.12 eV
Y2Se3 + PdSe: no products of lower energy found
ScBr3 + Ce ⟶ Sc + CeBr3   -1.60 ± 0.1 eV
OsTe2 + Bi2Te3: no products of lower energy found
3 TlBr + Gd ⟶ 3 Tl + GdBr3   -3.27 ± 0.14 eV
Er2Se3 + Os: no products of lower energy found
Yb2O3 + In2O3: no products of lower energy found
NiBr2 + CrBr3: no products of lower energy found
ErN + Y: no products of lower energy found